## Crystal structures (computed, ±0.05 eV per atom)

Mn3O5F
Space group C2/m (No. 12), 36 atoms in the conventional cell
Cell: a = 8.722 Å, b = 6.182 Å, c = 7.162 Å, β = 114.70 °
Mn ×4 at 0.1704 0.5000 0.6551; neighbours 5 O at 1.88–2.02 Å, 1 F at 2.16 Å
Mn ×2 at 0.5000 0.5000 0.5000; neighbours 6 O at 1.86–1.92 Å, 2 Mn at 2.78 Å
Mn ×4 at 0.1826 0.5000 0.1722; neighbours 4 O at 1.79–1.88 Å, 2 F at 1.96 Å, 1 Mn at 2.78 Å
Mn ×2 at 0.0000 0.0000 0.0000; neighbours 6 O at 1.88–1.98 Å
O ×4 at 0.0000 0.3032 0.5000; neighbours 3 Mn at 1.87 Å
O ×8 at 0.1674 0.8033 0.1626; neighbours 3 Mn at 1.88–1.91 Å
O ×4 at 0.2722 0.5000 0.4476; neighbours 3 Mn at 1.79–2.02 Å
O ×4 at 0.5973 0.5000 0.7956; neighbours 3 Mn at 1.84–1.98 Å
F ×4 at 0.9432 0.5000 0.1278; neighbours 3 Mn at 1.96–2.16 Å
Volume 87.7 Å³ per formula unit, formation energy -17.74 eV per formula unit

Na3InSi3Ge3S3O24
Space group P1 (No. 1), 111 atoms in the conventional cell
Cell: a = 8.321 Å, b = 8.614 Å, c = 22.245 Å, α = 85.70 °, β = 88.89 °, γ = 61.69 °
Na: neighbours 5 to 7 O at 2.20–3.02 Å
In: neighbours 6 O at 2.00–2.40 Å
Si: neighbours 4 O at 1.57–1.66 Å
Ge: neighbours 4 to 6 O at 1.69–2.07 Å
S: neighbours 4 O at 1.42–1.59 Å
O: neighbours 0 to 1 S at 1.42–1.59 Å, 0 to 1 In at 2.00–2.40 Å, 0 to 2 Na at 2.20–3.02 Å, 0 to 1 Si at 1.57–1.66 Å, 0 to 1 Ge at 1.69–2.07 Å
Volume 466.5 Å³ per formula unit, formation energy -78.32 eV per formula unit

CaMn6O5F7
Space group P1 (No. 1), 19 atoms in the conventional cell
Cell: a = 5.390 Å, b = 6.090 Å, c = 7.926 Å, α = 102.25 °, β = 103.29 °, γ = 97.90 °
Ca ×1 at 0.5910 0.6552 0.5400; neighbours 5 F at 2.26–2.53 Å, 2 O at 2.40 Å
Mn ×1 at 0.8351 0.6171 0.1809; neighbours 3 F at 2.06–2.10 Å, 3 O at 2.12–2.56 Å
Mn ×1 at 0.3724 0.9569 0.2987; neighbours 3 O at 1.86–1.89 Å, 2 F at 2.00–2.14 Å, 1 Mn at 2.80 Å
Mn ×1 at 0.6164 0.2852 0.7848; neighbours 2 O at 1.81–1.91 Å, 4 F at 1.95–2.27 Å
Mn ×1 at 0.1750 0.5233 0.8790; neighbours 3 O at 2.03–2.22 Å, 3 F at 2.13–2.27 Å
Mn ×1 at 0.9374 0.2079 0.4519; neighbours 3 O at 2.04–2.12 Å, 2 F at 2.12–2.24 Å
Mn ×1 at 0.0381 0.0718 0.0192; neighbours 3 O at 1.86–1.89 Å, 2 F at 1.91–2.23 Å, 1 Mn at 2.80 Å
O ×1 at 0.7010 0.8767 0.3388; neighbours 3 Mn at 1.88–2.12 Å, 1 Ca at 2.42 Å
O ×1 at 0.1802 0.8170 0.0594; neighbours 4 Mn at 1.88–2.56 Å
O ×1 at 0.1494 0.1619 0.2683; neighbours 3 Mn at 1.86–2.04 Å
O ×1 at 0.8996 0.3342 0.9922; neighbours 4 Mn at 1.89–2.22 Å
O ×1 at 0.8345 0.4011 0.6691; neighbours 3 Mn at 1.81–2.10 Å, 1 Ca at 2.40 Å
F ×1 at 0.1948 0.6558 0.3574; neighbours 2 Mn at 2.06–2.14 Å, 1 Ca at 2.29 Å
F ×1 at 0.3127 0.4209 0.6360; neighbours 3 Mn at 2.16–2.24 Å, 1 Ca at 2.29 Å
F ×1 at 0.8579 0.9287 0.7746; neighbours 1 Mn at 1.91 Å, 1 Ca at 2.26 Å
F ×1 at 0.4318 0.0294 0.5643; neighbours 2 Mn at 2.00–2.02 Å, 1 Ca at 2.53 Å
F ×1 at 0.6863 0.3923 0.3179; neighbours 2 Mn at 2.10 Å, 1 Ca at 2.32 Å
F ×1 at 0.3509 0.2105 0.9057; neighbours 3 Mn at 1.95–2.27 Å
F ×1 at 0.5857 0.6335 0.9433; neighbours 3 Mn at 2.08–2.27 Å
Volume 242.7 Å³ per formula unit, formation energy -49.44 eV per formula unit

Mg3Au
Space group P-3c1 (No. 165), 24 atoms in the conventional cell
Cell: a = 8.034 Å, c = 8.438 Å
Mg ×12 at 0.9477 0.6354 0.0780; neighbours 4 Au at 2.79–3.37 Å, 8 Mg at 2.99–3.25 Å
Mg ×2 at 0.0000 0.0000 0.7500; neighbours 3 Au at 2.73 Å, 6 Mg at 3.10 Å
Mg ×4 at 0.3333 0.6667 0.6883; neighbours 3 Au at 2.70 Å, 9 Mg at 3.07–3.25 Å
Au ×6 at 0.6600 0.6600 0.2500; neighbours 11 Mg at 2.70–3.37 Å
Volume 78.6 Å³ per formula unit, formation energy -1.54 eV per formula unit
Same arrangement of atoms: Cu3P, Cu3As

N3SeS4Cl5
Space group P2_1/c (No. 14), 52 atoms in the conventional cell
Cell: a = 8.389 Å, b = 17.679 Å, c = 8.063 Å, β = 104.80 °
Se ×4 at 0.9824 0.5946 0.1369; neighbours 5 Cl at 2.19–2.65 Å
S ×4 at 0.7052 0.3328 0.1820; neighbours 1 N at 1.57 Å, 1 S at 2.08 Å
S ×4 at 0.6775 0.0607 0.7811; neighbours 1 N at 1.56 Å, 1 S at 2.08 Å
S ×4 at 0.4111 0.2419 0.7610; neighbours 2 N at 1.55–1.57 Å
S ×4 at 0.6249 0.9077 0.0961; neighbours 2 N at 1.54–1.57 Å
N ×4 at 0.4725 0.5565 0.6386; neighbours 2 S at 1.54 Å
N ×4 at 0.5674 0.2243 0.6996; neighbours 2 S at 1.55–1.57 Å
N ×4 at 0.3401 0.3218 0.3576; neighbours 2 S at 1.57 Å
Cl ×4 at 0.3148 0.4067 0.9670; neighbours 1 Se at 2.42 Å
Cl ×4 at 0.2692 0.5943 0.2372; neighbours 1 Se at 2.33 Å
Cl ×4 at 0.9827 0.7846 0.5780; neighbours 1 Se at 2.19 Å
Cl ×4 at 0.9878 0.4366 0.1755; neighbours 1 Se at 2.65 Å
Cl ×4 at 0.9556 0.8914 0.9030; neighbours 1 Se at 2.23 Å
Volume 289.0 Å³ per formula unit, formation energy 1.46 eV per formula unit

CuCl3O2
Space group Pc (No. 7), 24 atoms in the conventional cell
Cell: a = 5.809 Å, b = 10.601 Å, c = 8.930 Å, β = 111.92 °
Cu ×2 at 0.1519 0.7509 0.8796; neighbours 4 Cl at 2.12–2.20 Å
Cu ×2 at 0.8466 0.2565 0.6159; neighbours 4 Cl at 2.11–2.21 Å
Cl ×2 at 0.4092 0.8792 0.8474; neighbours 1 Cu at 2.12 Å
Cl ×2 at 0.5842 0.3805 0.6524; neighbours 1 Cu at 2.13 Å
Cl ×2 at 0.8314 0.1384 0.8028; neighbours 1 Cu at 2.11 Å
Cl ×2 at 0.1895 0.6325 0.6981; neighbours 1 Cu at 2.12 Å
Cl ×2 at 0.1064 0.1277 0.5663; neighbours 2 Cu at 2.20 Å
Cl ×2 at 0.8845 0.6241 0.9241; neighbours 2 Cu at 2.20 Å
O ×2 at 0.7750 0.8609 0.6430; neighbours 1 O at 1.27 Å
O ×2 at 0.1783 0.3950 0.8461
O ×2 at 0.4312 0.1858 0.9517; neighbours 1 O at 1.25 Å
O ×2 at 0.6121 0.7777 0.5726; neighbours 2 O at 1.25–1.27 Å
Volume 127.5 Å³ per formula unit, formation energy 0.27 eV per formula unit

Lu6Co7Ga21
Space group P4/mbm (No. 127), 68 atoms in the conventional cell
Cell: a = 16.369 Å, c = 4.079 Å
Lu ×4 at 0.1074 0.6074 0.5000; neighbours 12 Ga at 3.03–3.25 Å, 6 Co at 3.18–3.28 Å, 2 Lu at 4.08 Å
Lu ×8 at 0.6569 0.5872 0.0000; neighbours 11 Ga at 2.84–3.12 Å, 3 Co at 2.94–3.34 Å, 4 Lu at 4.08–4.16 Å
Ga ×2 at 0.0000 0.5000 0.0000; neighbours 4 Co at 2.52 Å, 4 Ga at 2.68 Å, 4 Lu at 3.22 Å
Ga ×4 at 0.3205 0.8205 0.0000; neighbours 3 Co at 2.36–2.41 Å, 2 Lu at 3.08 Å
Ga ×4 at 0.4249 0.9249 0.5000; neighbours 4 Co at 2.47 Å, 4 Ga at 2.60–2.68 Å, 2 Lu at 3.03 Å
Ga ×8 at 0.5751 0.7571 0.0000; neighbours 2 Co at 2.36–2.38 Å, 4 Ga at 2.78–2.81 Å, 4 Lu at 3.06–3.12 Å
Ga ×8 at 0.5319 0.6113 0.5000; neighbours 4 Ga at 2.68–2.89 Å, 2 Co at 2.78 Å, 4 Lu at 2.92 Å
Ga ×8 at 0.6798 0.7080 0.5000; neighbours 2 Co at 2.45 Å, 4 Ga at 2.60–2.89 Å, 3 Lu at 2.86–3.25 Å
Ga ×8 at 0.7692 0.5425 0.5000; neighbours 2 Co at 2.43 Å, 4 Ga at 2.60–2.86 Å, 3 Lu at 2.84–3.18 Å
Co ×4 at 0.2185 0.7185 0.0000; neighbours 7 Ga at 2.36–2.45 Å, 4 Lu at 3.28–3.34 Å
Co ×8 at 0.9648 0.6501 0.0000; neighbours 7 Ga at 2.36–2.52 Å, 1 Co at 2.66 Å, 3 Lu at 3.18–3.27 Å
Co ×2 at 0.5000 0.5000 0.0000; neighbours 8 Ga at 2.78 Å, 4 Lu at 2.94 Å
Volume 546.4 Å³ per formula unit, formation energy -17.69 eV per formula unit
Same arrangement of atoms: Dy6Co7Ga21, Ho6Co7Ga21, Tb6Co7Ga21, Tm6Co7Ga21

PdEu2H4
Space group Pnma (No. 62), 28 atoms in the conventional cell
Cell: a = 7.469 Å, b = 5.381 Å, c = 9.525 Å
Eu ×4 at 0.6490 0.7500 0.5917; neighbours 11 H at 2.65–3.10 Å
Eu ×4 at 0.9894 0.7500 0.3311; neighbours 9 H at 2.47–2.76 Å
H ×8 at 0.8271 0.4775 0.8427; neighbours 1 Pd at 1.75 Å, 5 Eu at 2.47–3.10 Å
H ×4 at 0.5039 0.7500 0.8968; neighbours 1 Pd at 1.77 Å, 5 Eu at 2.59–3.10 Å
H ×4 at 0.8230 0.7500 0.0933; neighbours 1 Pd at 1.80 Å, 5 Eu at 2.58–3.01 Å
Pd ×4 at 0.7396 0.7500 0.9157; neighbours 4 H at 1.75–1.80 Å
Volume 95.7 Å³ per formula unit, formation energy -4.12 eV per formula unit